## CeCrO3 polymorphs (computed, ±7 meV/atom)

A) Pm-3m, 56.6 Å³ per formula unit, relative energy 82 meV/atom; a = 3.839 Å
   Ce (0.500, 0.500, 0.500): 12 O at 2.71 Å
   Cr (0.000, 0.000, 0.000): 6 O at 1.92 Å
   O (0.500, 0.000, 0.000): 2 Cr at 1.92 Å, 4 Ce at 2.71 Å
B) Pnma, 57.6 Å³ per formula unit, relative energy 0 meV/atom; a = 5.489 Å, b = 7.708 Å, c = 5.445 Å
   Ce (0.540, 0.250, 0.492): 12 O at 2.37–3.30 Å
   Cr (0.500, 0.000, 0.000): 6 O at 1.97 Å
   O (0.516, 0.750, 0.077): 2 Cr at 1.97 Å, 4 Ce at 2.37–3.11 Å
   O (0.711, 0.541, 0.711): 2 Cr at 1.98 Å, 4 Ce at 2.39–3.30 Å

* * *

## CeCu4Al polymorphs (±4 kJ/mol)

A) P-6m2, 96.8 Å³ per formula unit, energy above the lowest 43.0 kJ/mol; a = 5.250 Å, c = 4.053 Å
   Ce (0.667, 0.333, 0.500): 15 Cu at 3.03–3.32 Å, 3 Al at 3.03 Å, 2 Ce at 4.05 Å
   Al (0.000, 0.000, 0.500): 9 Cu at 2.54–3.03 Å, 3 Ce at 3.03 Å
   Cu (0.333, 0.667, 0.500): 6 Cu at 2.52 Å, 3 Ce at 3.03 Å, 3 Al at 3.03 Å
   Cu (0.665, 0.832, 0.000): 6 Cu at 2.52–2.64 Å, 2 Al at 2.54 Å, 4 Ce at 3.32 Å

B) Cmmm, 94.7 Å³ per formula unit, energy above the lowest 0.0 kJ/mol; a = 5.149 Å, b = 8.786 Å, c = 4.187 Å
   Ce (0.000, 0.000, 0.500): 14 Cu at 2.92–3.30 Å, 4 Al at 3.32 Å, 6 Ce at 4.19–5.09 Å
   Al (0.500, 0.000, 0.000): 8 Cu at 2.55 Å, 4 Ce at 3.32 Å
   Cu (0.000, 0.333, 0.500): 2 Al at 2.56 Å, 7 Cu at 2.56–2.96 Å, 3 Ce at 2.92–2.96 Å
   Cu (0.250, 0.750, 0.000): 2 Al at 2.55 Å, 6 Cu at 2.56 Å, 4 Ce at 3.30 Å